Relaxed crystal structure (calculated, from a machine-learned potential, ±5 kJ/mol per atom)

NdIr4B4
Space group P4_2/n (No. 86), 18 atoms in the conventional cell, origin choice 2
Cell: a = 7.621 Å, c = 3.945 Å
Nd ×2 at 0.2500 0.2500 0.7500; neighbours 12 B at 2.89–3.42 Å, 12 Ir at 3.14–3.64 Å, 2 Nd at 3.94 Å
B ×8 at 0.0922 0.9718 0.1424; neighbours 1 B at 1.85 Å, 4 Ir at 2.09–2.15 Å, 3 Nd at 2.89–3.42 Å
Ir ×8 at 0.4078 0.6404 0.6411; neighbours 4 B at 2.09–2.15 Å, 6 Ir at 2.79–2.93 Å, 3 Nd at 3.14–3.64 Å
Volume 114.6 Å³ per formula unit, formation energy -458 kJ/mol
Same arrangement of atoms: YIr4B4, LaIr4B4, EuIr4B4, PrIr4B4